# Crystal structures (calculated, from a machine-learned potential, ±3 kJ/mol per atom)

Cu2Eu2O5
Space group Cc (No. 9), 36 atoms in the conventional cell
Cell: a = 16.958 Å, b = 5.170 Å, c = 5.330 Å, β = 107.29 °
Eu ×4 at 0.6355 0.2494 0.3564; neighbours 9 O at 2.28–3.24 Å
Eu ×4 at 0.3630 0.7512 0.6723; neighbours 9 O at 2.29–3.24 Å
Cu ×4 at 0.7494 0.2497 0.0137; neighbours 6 O at 1.91–2.28 Å
Cu ×4 at 0.5013 0.2639 0.7164; neighbours 4 O at 1.86–2.21 Å
O ×4 at 0.2680 0.5515 0.3309; neighbours 2 Cu at 1.91 Å, 4 Eu at 2.29–3.24 Å
O ×4 at 0.7319 0.5532 0.1958; neighbours 2 Cu at 1.91 Å, 4 Eu at 2.29–3.24 Å
O ×4 at 0.6104 0.1879 0.9038; neighbours 2 Cu at 1.87–2.27 Å, 4 Eu at 2.33–3.09 Å
O ×4 at 0.3888 0.8085 0.1323; neighbours 2 Cu at 1.86–2.28 Å, 4 Eu at 2.34–3.05 Å
O ×4 at 0.5019 0.3293 0.3425; neighbours 2 Cu at 2.03–2.21 Å, 2 Eu at 2.28–2.30 Å
Volume 111.6 Å³ per formula unit, formation energy -1860 kJ/mol

---

CuEuO3
Space group Pm-3m (No. 221), 5 atoms in the conventional cell
Cell: a = 3.759 Å
Eu ×1 at 0.5000 0.5000 0.5000; neighbours 12 O at 2.66 Å
Cu ×1 at 0.0000 0.0000 0.0000; neighbours 6 O at 1.88 Å
O ×3 at 0.5000 0.0000 0.0000; neighbours 2 Cu at 1.88 Å, 4 Eu at 2.66 Å
Volume 53.1 Å³ per formula unit, formation energy -916 kJ/mol